# Crystal structures (calculated, machine-learned potential, ±0.03 eV/atom)

### MgMn4O8
Space group C2/m (No. 12), 26 atoms in the conventional cell
Cell: a = 10.451 Å, b = 5.661 Å, c = 5.178 Å, β = 112.25 °
Mg ×2 at 0.0000 0.0000 0.5000; neighbours 6 O at 2.04–2.11 Å
Mn ×4 at 0.2460 0.5000 0.9616; neighbours 6 O at 1.93–2.27 Å
Mn ×4 at 0.5000 0.7564 0.0000; neighbours 6 O at 1.85–1.93 Å, 1 Mn at 2.76 Å
O ×4 at 0.3921 0.0000 0.7896; neighbours 3 Mn at 1.85–2.27 Å
O ×4 at 0.3977 0.5000 0.7670; neighbours 3 Mn at 1.93–2.18 Å, 1 Mg at 2.04 Å
O ×8 at 0.1254 0.7648 0.8073; neighbours 3 Mn at 1.93–1.95 Å, 1 Mg at 2.11 Å
Volume 141.8 Å³ per formula unit, formation energy -2.084 eV/atom

### MgMn4O8
Space group P1 (No. 1), 13 atoms in the conventional cell
Cell: a = 5.291 Å, b = 5.373 Å, c = 5.564 Å, α = 114.30 °, β = 104.34 °, γ = 106.35 °
Mg ×1 at 0.6122 0.1116 0.5021; neighbours 6 O at 1.96–2.24 Å
Mn ×1 at 0.9017 0.9049 0.9895; neighbours 6 O at 1.83–2.06 Å
Mn ×1 at 0.1864 0.6674 0.4894; neighbours 6 O at 1.88–2.27 Å, 2 Mn at 2.70–2.76 Å
Mn ×1 at 0.5914 0.3818 0.1861; neighbours 6 O at 1.81–2.55 Å, 2 Mn at 2.61–2.76 Å
Mn ×1 at 0.2025 0.4174 0.8231; neighbours 5 O at 1.85–2.04 Å, 2 Mn at 2.61–2.70 Å
O ×1 at 0.9003 0.6905 0.2218; neighbours 3 Mn at 1.87–2.06 Å
O ×1 at 0.4074 0.6494 0.2637; neighbours 3 Mn at 1.91–2.04 Å, 1 Mg at 2.04 Å
O ×1 at 0.4767 0.6690 0.7671; neighbours 3 Mn at 1.87–1.98 Å
O ×1 at 0.4160 0.1784 0.7932; neighbours 3 Mn at 1.81–2.27 Å, 1 Mg at 2.10 Å
O ×1 at 0.9413 0.5889 0.7032; neighbours 4 Mn at 1.90–2.55 Å, 1 Mg at 2.24 Å
O ×1 at 0.8276 0.1917 0.2515; neighbours 3 Mn at 1.85–2.26 Å, 1 Mg at 2.11 Å
O ×1 at 0.9073 0.1030 0.7889; neighbours 2 Mn at 1.83–1.85 Å, 1 Mg at 1.96 Å
O ×1 at 0.3020 0.1211 0.2181; neighbours 2 Mn at 1.86 Å, 1 Mg at 2.01 Å
Volume 125.8 Å³ per formula unit, formation energy -1.957 eV/atom

### MgMn5O8
Space group C2/m (No. 12), 28 atoms in the conventional cell
Cell: a = 10.436 Å, b = 5.888 Å, c = 6.184 Å, β = 125.11 °
Mg ×2 at 0.5000 0.5000 0.0000; neighbours 6 O at 2.10 Å
Mn ×2 at 0.5000 0.0000 0.0000; neighbours 6 O at 2.14 Å
Mn ×2 at 0.5000 0.5000 0.5000; neighbours 6 O at 2.16 Å
Mn ×4 at 0.7500 0.2500 0.0000; neighbours 6 O at 1.90–1.94 Å
Mn ×2 at 0.5000 0.0000 0.5000; neighbours 6 O at 2.19 Å
O ×4 at 0.2538 0.5000 0.8007; neighbours 3 Mn at 1.94–2.19 Å, 1 Mg at 2.12 Å
O ×8 at 0.4731 0.2541 0.2179; neighbours 4 Mn at 1.90–2.19 Å, 1 Mg at 2.10 Å
O ×4 at 0.2506 0.0000 0.7989; neighbours 4 Mn at 1.93–2.17 Å
Volume 155.4 Å³ per formula unit, formation energy -2.142 eV/atom

### MgMn4O8
Space group C2/m (No. 12), 26 atoms in the conventional cell
Cell: a = 9.694 Å, b = 5.578 Å, c = 6.260 Å, β = 128.50 °
Mg ×2 at 0.0000 0.5000 0.5000; neighbours 6 O at 1.95–2.06 Å
Mn ×4 at 0.8140 0.0000 0.5666; neighbours 5 O at 1.93–2.05 Å
Mn ×4 at 0.7500 0.7500 0.0000; neighbours 6 O at 1.86–1.96 Å, 2 Mn at 2.79 Å
O ×8 at 0.7948 0.7359 0.3511; neighbours 3 Mn at 1.93–1.96 Å, 1 Mg at 2.06 Å
O ×4 at 0.5895 0.0000 0.8776; neighbours 2 Mn at 1.86 Å, 1 Mg at 1.95 Å
O ×4 at 0.9169 0.0000 0.1380; neighbours 3 Mn at 1.89–2.05 Å
Volume 132.4 Å³ per formula unit, formation energy -2.074 eV/atom